## Relaxed crystal structures (computed, machine-learned potential, ±0.05 eV per atom)

PrYTl2
Space group Fm-3m (No. 225), 16 atoms in the conventional cell
Cell: a = 7.595 Å
Pr ×4 at 0.0000 0.5000 0.5000; neighbours 8 Tl at 3.29 Å, 6 Y at 3.80 Å
Y ×4 at 0.0000 0.5000 0.0000; neighbours 8 Tl at 3.29 Å, 6 Pr at 3.80 Å
Tl ×8 at 0.2500 0.7500 0.2500; neighbours 4 Y at 3.29 Å, 4 Pr at 3.29 Å
Volume 109.5 Å³ per formula unit, formation energy -2.25 eV per formula unit
Same arrangement of atoms: YTmCd2, Be2RuIr, CePmZn2, SmAgHg2

---

PrTm3
Space group I4/mmm (No. 139), 8 atoms in the conventional cell
Cell: a = 4.982 Å, c = 9.878 Å
Pr ×2 at 0.0000 0.0000 0.0000; neighbours 12 Tm at 3.51–3.52 Å, 4 Pr at 4.98 Å
Tm ×4 at 0.0000 0.5000 0.2500; neighbours 8 Tm at 3.51–3.52 Å, 4 Pr at 3.51 Å
Tm ×2 at 0.0000 0.0000 0.5000; neighbours 8 Tm at 3.51 Å, 4 Pr at 3.52 Å
Volume 122.6 Å³ per formula unit, formation energy 0.15 eV per formula unit
Same arrangement of atoms: NdHo3, TaNi3

---

PrTm3
Space group P6_3/mmc (No. 194), 8 atoms in the conventional cell
Cell: a = 7.109 Å, c = 5.643 Å
Pr ×2 at 0.6667 0.3333 0.2500; neighbours 12 Tm at 3.50–3.55 Å, 6 Pr at 4.98 Å
Tm ×6 at 0.1654 0.8346 0.2500; neighbours 8 Tm at 3.48–3.58 Å, 4 Pr at 3.50–3.55 Å
Volume 123.5 Å³ per formula unit, formation energy 0.05 eV per formula unit
Same arrangement of atoms: AcSc3, BaCe3, AcSm3, NdLu3

---

PrW3
Space group Fm-3m (No. 225), 16 atoms in the conventional cell
Cell: a = 6.571 Å
Pr ×4 at 0.0000 0.0000 0.5000; neighbours 14 W at 2.85–3.29 Å, 12 Pr at 4.65 Å
W ×8 at 0.7500 0.7500 0.7500; neighbours 4 Pr at 2.85 Å, 10 W at 2.85–3.29 Å
W ×4 at 0.0000 0.0000 0.0000; neighbours 8 W at 2.85 Å, 6 Pr at 3.29 Å
Volume 70.9 Å³ per formula unit, formation energy 2.43 eV per formula unit
Same arrangement of atoms: HfCu3, LaAg3

## Relaxed crystal structures (±5 kJ/mol per atom)

Pr2Y
Space group R-3m (No. 166), 9 atoms in the conventional cell
Cell: a = 3.611 Å, c = 26.593 Å
Pr ×6 at 0.3333 0.6667 0.4440; neighbours 3 Y at 3.61 Å, 9 Pr at 3.61–3.64 Å
Y ×3 at 0.3333 0.6667 0.6667; neighbours 6 Pr at 3.61 Å, 6 Y at 3.61 Å
Volume 100.1 Å³ per formula unit, formation energy 7 kJ/mol

Pr3Y
Space group Pm-3m (No. 221), 4 atoms in the conventional cell
Cell: a = 5.111 Å
Pr ×3 at 0.0000 0.5000 0.5000; neighbours 8 Pr at 3.61 Å, 4 Y at 3.61 Å
Y ×1 at 0.0000 0.0000 0.0000; neighbours 12 Pr at 3.61 Å
Volume 133.5 Å³ per formula unit, formation energy 12 kJ/mol